Crystal structures (calculated, ±5 kJ/mol per atom)

### Co2CuO4
Space group Fd-3m (No. 227), 56 atoms in the conventional cell
Cell: a = 8.031 Å
Co ×16; neighbours 6 O at 1.90 Å
Cu ×8; neighbours 4 O at 1.94 Å
O ×32; neighbours 3 Co at 1.90 Å, 1 Cu at 1.94 Å
Volume 64.8 Å³ per formula unit, formation energy -791 kJ/mol

### MgNd4Ti4Ta4O24
Space group P1 (No. 1), 37 atoms in the conventional cell
Cell: a = 5.295 Å, b = 7.484 Å, c = 11.208 Å, α = 89.72 °, β = 89.66 °, γ = 89.58 °
Nd ×1; neighbours 9 O at 2.40–3.33 Å
Nd ×1; neighbours 9 O at 2.35–3.16 Å
Nd ×1; neighbours 9 O at 2.36–3.20 Å
Nd ×1; neighbours 9 O at 2.37–3.24 Å
Mg ×1; neighbours 6 O at 2.03–2.32 Å
Ta ×1; neighbours 6 O at 1.91–2.11 Å
Ta ×1; neighbours 6 O at 1.89–2.16 Å
Ta ×1; neighbours 6 O at 1.87–2.15 Å
Ta ×1; neighbours 6 O at 1.91–2.09 Å
Ti ×1; neighbours 6 O at 1.85–2.11 Å
Ti ×1; neighbours 6 O at 1.92–2.11 Å
Ti ×1; neighbours 6 O at 1.81–2.35 Å
Ti ×1; neighbours 6 O at 2.00–2.11 Å
O ×1; neighbours 1 Ti at 1.89 Å, 1 Ta at 1.99 Å, 1 Nd at 2.47 Å
O ×1; neighbours 1 Ti at 2.00 Å, 1 Mg at 2.09 Å, 1 Ta at 2.11 Å, 1 Nd at 2.41 Å
O ×1; neighbours 1 Ta at 1.92 Å, 1 Ti at 1.92 Å, 1 Nd at 2.39 Å
O ×1; neighbours 1 Ti at 1.95 Å, 1 Ta at 1.95 Å, 1 Nd at 2.37 Å
O ×1; neighbours 1 Ta at 1.91 Å, 1 Mg at 2.11 Å, 1 Ti at 2.11 Å, 1 Nd at 2.53 Å
O ×1; neighbours 1 Ti at 1.85 Å, 1 Ta at 2.01 Å, 1 Nd at 2.39 Å
O ×1; neighbours 1 Ta at 1.89 Å, 1 Ti at 2.02 Å, 1 Nd at 2.43 Å
O ×1; neighbours 1 Ta at 1.94 Å, 1 Ti at 2.07 Å, 1 Mg at 2.25 Å, 1 Nd at 2.48 Å
O ×1; neighbours 1 Ti at 1.81 Å, 1 Ta at 2.04 Å, 1 Nd at 2.51 Å
O ×1; neighbours 1 Ta at 1.87 Å, 1 Ti at 2.06 Å, 1 Nd at 2.49 Å
O ×1; neighbours 1 Ta at 1.95 Å, 1 Ti at 2.05 Å, 1 Mg at 2.32 Å, 1 Nd at 2.57 Å
O ×1; neighbours 1 Ta at 1.91 Å, 1 Ti at 1.98 Å, 1 Nd at 2.35 Å
O ×1; neighbours 1 Mg at 2.03 Å, 1 Ti at 2.05 Å, 1 Ta at 2.08 Å, 2 Nd at 2.40–3.33 Å
O ×1; neighbours 1 Ti at 1.94 Å, 1 Ta at 2.01 Å, 2 Nd at 2.37–3.16 Å
O ×1; neighbours 1 Ta at 1.95 Å, 1 Ti at 2.00 Å, 2 Nd at 2.43–3.20 Å
O ×1; neighbours 1 Ta at 1.91 Å, 1 Ti at 2.06 Å, 2 Nd at 2.42–3.24 Å
O ×1; neighbours 1 Ta at 2.01 Å, 1 Ti at 2.11 Å, 2 Nd at 2.41–2.45 Å
O ×1; neighbours 1 Ti at 1.92 Å, 1 Ta at 2.10 Å, 2 Nd at 2.51 Å
O ×1; neighbours 1 Ta at 1.94 Å, 1 Ti at 2.09 Å, 2 Nd at 2.40–2.52 Å
O ×1; neighbours 1 Ti at 2.05 Å, 1 Ta at 2.16 Å, 2 Nd at 2.43–2.47 Å
O ×1; neighbours 1 Ti at 1.92 Å, 1 Ta at 2.15 Å, 2 Nd at 2.43–2.47 Å
O ×1; neighbours 1 Ta at 2.05 Å, 1 Mg at 2.19 Å, 1 Ti at 2.35 Å, 2 Nd at 2.50–2.61 Å
O ×1; neighbours 1 Ti at 2.00 Å, 1 Ta at 2.09 Å, 2 Nd at 2.36–2.44 Å
O ×1; neighbours 1 Ta at 1.95 Å, 1 Ti at 2.11 Å, 2 Nd at 2.41–2.48 Å
Volume 444.1 Å³ per formula unit, formation energy -12090 kJ/mol

### Y2PdIn
Space group Cm (No. 8), 8 atoms in the conventional cell
Cell: a = 8.843 Å, b = 5.117 Å, c = 5.117 Å, β = 125.11 °
Y ×2; neighbours 4 Pd at 3.00–3.26 Å, 4 In at 3.11–3.15 Å, 6 Y at 3.61–3.63 Å
Y ×2; neighbours 4 Pd at 3.01–3.30 Å, 4 In at 3.12–3.16 Å, 6 Y at 3.61–3.63 Å
In ×2; neighbours 8 Y at 3.11–3.16 Å, 1 Pd at 3.37 Å
Pd ×2; neighbours 8 Y at 3.00–3.30 Å, 1 In at 3.37 Å
Volume 94.7 Å³ per formula unit, formation energy -263 kJ/mol

### MgTmHg2
Space group Fm-3m (No. 225), 16 atoms in the conventional cell
Cell: a = 7.009 Å
Tm ×4; neighbours 8 Hg at 3.03 Å, 6 Mg at 3.50 Å
Mg ×4; neighbours 8 Hg at 3.03 Å, 6 Tm at 3.50 Å
Hg ×8; neighbours 4 Mg at 3.03 Å, 4 Tm at 3.03 Å
Volume 86.1 Å³ per formula unit, formation energy -216 kJ/mol

### Ce4Ni3Bi8
Space group P-4m2 (No. 115), 15 atoms in the conventional cell
Cell: a = 4.511 Å, c = 19.104 Å
Ce ×2; neighbours 2 Ni at 3.12 Å, 9 Bi at 3.30–3.45 Å, 4 Ce at 4.51 Å
Ce ×2; neighbours 4 Ni at 3.16 Å, 9 Bi at 3.29–3.59 Å, 4 Ce at 4.51 Å
Ni ×1; neighbours 4 Bi at 2.65 Å, 4 Ce at 3.16 Å
Ni ×1; neighbours 4 Bi at 2.60 Å, 4 Ce at 3.12 Å
Ni ×1; neighbours 4 Bi at 2.65 Å, 4 Ce at 3.16 Å
Bi ×2; neighbours 4 Bi at 3.19 Å, 4 Ce at 3.44 Å
Bi ×2; neighbours 4 Bi at 3.19 Å, 4 Ce at 3.44 Å
Bi ×2; neighbours 2 Ni at 2.60 Å, 5 Ce at 3.30–3.45 Å
Bi ×2; neighbours 4 Ni at 2.65 Å, 5 Ce at 3.29–3.59 Å
Volume 388.7 Å³ per formula unit, formation energy -1060 kJ/mol

### CoH24C8P2NS4ClO4
Space group P-1 (No. 2), 90 atoms in the conventional cell
Cell: a = 7.013 Å, b = 8.598 Å, c = 16.378 Å, α = 95.81 °, β = 95.05 °, γ = 90.05 °
Co ×2; neighbours 1 Cl at 2.29 Å, 4 S at 2.36–2.64 Å
P ×2; neighbours 2 O at 1.58 Å, 2 S at 1.97–2.00 Å
P ×2; neighbours 2 O at 1.59 Å, 2 S at 1.97–1.99 Å
H ×2; neighbours 1 C at 1.09 Å
H ×2; neighbours 1 C at 1.09 Å
H ×2; neighbours 1 C at 1.09 Å
H ×2; neighbours 1 C at 1.09 Å
H ×2; neighbours 1 C at 1.09 Å
H ×2; neighbours 1 C at 1.09 Å
H ×2; neighbours 1 C at 1.09 Å
H ×2; neighbours 1 C at 1.09 Å
H ×2; neighbours 1 C at 1.09 Å
H ×2; neighbours 1 C at 1.09 Å
H ×2; neighbours 1 C at 1.09 Å
H ×2; neighbours 1 C at 1.09 Å
H ×2; neighbours 1 C at 1.09 Å
H ×2; neighbours 1 C at 1.09 Å
H ×2; neighbours 1 C at 1.09 Å
H ×2; neighbours 1 C at 1.09 Å
H ×2; neighbours 1 C at 1.09 Å
H ×2; neighbours 1 C at 1.09 Å
H ×2; neighbours 1 C at 1.09 Å
H ×2; neighbours 1 C at 1.09 Å
H ×2; neighbours 1 C at 1.09 Å
H ×2; neighbours 1 C at 1.09 Å
H ×2; neighbours 1 C at 1.09 Å
H ×2; neighbours 1 C at 1.09 Å
C ×2; neighbours 3 H at 1.09 Å, 1 O at 1.44 Å
C ×2; neighbours 3 H at 1.09 Å, 1 O at 1.44 Å
C ×2; neighbours 3 H at 1.09 Å, 1 O at 1.44 Å
C ×2; neighbours 3 H at 1.09 Å, 1 O at 1.44 Å
C ×2; neighbours 3 H at 1.09 Å, 1 N at 1.49 Å
C ×2; neighbours 3 H at 1.09 Å, 1 N at 1.49 Å
C ×2; neighbours 3 H at 1.09 Å, 1 N at 1.49 Å
C ×2; neighbours 3 H at 1.09 Å, 1 N at 1.49 Å
S ×2; neighbours 1 P at 2.00 Å, 1 Co at 2.36 Å
S ×2; neighbours 1 P at 1.97 Å, 1 Co at 2.56 Å
S ×2; neighbours 1 P at 1.99 Å, 1 Co at 2.38 Å
S ×2; neighbours 1 P at 1.97 Å, 1 Co at 2.64 Å
N ×2; neighbours 4 C at 1.49 Å
Cl ×2; neighbours 1 Co at 2.29 Å
O ×2; neighbours 1 C at 1.44 Å, 1 P at 1.59 Å
O ×2; neighbours 1 C at 1.44 Å, 1 P at 1.58 Å
O ×2; neighbours 1 C at 1.44 Å, 1 P at 1.59 Å
O ×2; neighbours 1 C at 1.44 Å, 1 P at 1.59 Å
Volume 489.3 Å³ per formula unit, formation energy -1909 kJ/mol